# Lowest-energy products of mixtures of solids, 0 K (calculated)

5 TiCl4 + 2 Ta -> Ta2Cl5 + 5 TiCl3   -114 ± 12 kcal/mol
Cr2S3 + 6 Rb -> 2 Cr + 3 Rb2S   -146 ± 9 kcal/mol
3 TiI4 + 6 Mn -> 4 MnI2 + 2 TiI2 + TiMn2   -107 ± 10 kcal/mol
3 TiI4 + 6 Pd -> 3 PdI2 + 2 TiI3 + TiPd3   -12 ± 10 kcal/mol
ReS2 + U -> Re + US2   -84 ± 8 kcal/mol
Y2Se3 + Sn: no products of lower energy found
SmI3 + LiI: no products of lower energy found
3 CeO2 + 4 Gd -> 3 Ce + 2 Gd2O3   -88 ± 6 kcal/mol
BiCl3 + SbCl3: no products of lower energy found
2 Sb2S3 + 19 IrS2 -> 5 Ir3S8 + 4 IrSbS   -4 ± 20 kcal/mol